# Reaction energies between solids at 0 K (computed)

TiO2 + Eu2O3 = Eu2TiO5
Formation energies (eV): TiO2 -9.83; Eu2O3 -17.28; Eu2TiO5 -27.82.
ΔE = 1×(-27.82) − 1×(-9.83) − 1×(-17.28) = -0.71 ± 0.13 eV

4 NiO + CuO = CuNi4O5
Formation energies (eV): NiO -2.459; CuO -1.609; CuNi4O5 -11.252.
ΔE = 1×(-11.252) − 4×(-2.459) − 1×(-1.609) ≈ 0.19 ± 0.17 eV

2 ThF4 + RbF = RbTh2F9
Formation energies (eV): ThF4 -21.915; RbF -5.779; RbTh2F9 -50.751.
ΔE = 1×(-50.751) − 2×(-21.915) − 1×(-5.779) ≈ -1.14 ± 0.09 eV

2 Nb2O5 + 3 SrO = Sr3Nb4O13
Formation energies (eV): Nb2O5 -19.887; SrO -6.148; Sr3Nb4O13 -61.477.
ΔE = 1×(-61.477) − 2×(-19.887) − 3×(-6.148) ≈ -3.26 ± 0.3 eV

4 MnS + CoS = CoMn4S5
Formation energies (eV): MnS -2.266; CoS -0.855; CoMn4S5 -9.586.
ΔE = 1×(-9.586) − 4×(-2.266) − 1×(-0.855) ≈ 0.33 ± 0.2 eV

5 Ag2S + Rb2S = 2 RbAg5S3
Formation energies (eV): Ag2S -0.309; Rb2S -3.636; RbAg5S3 -3.360.
ΔE = 2×(-3.360) − 5×(-0.309) − 1×(-3.636) ≈ -1.54 ± 0.4 eV

3 BaO + 2 Dy2O3 -> Ba3Dy4O9   -6 ± 6 kcal/mol
MnTe + 4 CdTe -> MnCd4Te5   1 ± 7 kcal/mol
2 SnBr2 + RbBr -> RbSn2Br5   -7 ± 1.3 kcal/mol
5 CaO + 3 Al2O3 -> Ca5Al6O14   -20 ± 10 kcal/mol
CoBr2 + 2 KBr -> K2CoBr4   1 ± 1.2 kcal/mol
2 WO3 + Dy2O3 -> Dy2W2O9   -29 ± 5 kcal/mol
2 WO3 + 3 SrO -> Sr3W2O9   -93 ± 5 kcal/mol
ZrO2 + 2 SO3 -> ZrS2O8   -56 ± 6 kcal/mol
2 Tl2S + Bi2S3 -> Tl4Bi2S5   -12 ± 6 kcal/mol
Na2O + 3 CoO -> Na2Co3O4   -6 ± 3 kcal/mol